## Crystal structures (computed, ±0.7 kcal/mol per atom)

ZnNdSbO
Space group P4/nmm (No. 129), 8 atoms in the conventional cell
Cell: a = 4.137 Å, c = 9.353 Å
Nd ×2; neighbours 4 O at 2.35 Å, 5 Sb at 3.45–4.05 Å
Zn ×2; neighbours 4 Sb at 2.70 Å, 4 Zn at 2.93 Å
Sb ×2; neighbours 4 Zn at 2.70 Å, 5 Nd at 3.45–4.05 Å
O ×2; neighbours 4 Nd at 2.35 Å
Volume 80.1 Å³ per formula unit, formation energy -177 kcal/mol
Same arrangement of atoms: ZnLaSbO, ZnPrSbO

NdScO3
Space group Pnma (No. 62), 20 atoms in the conventional cell
Cell: a = 5.763 Å, b = 7.964 Å, c = 5.553 Å
Nd ×4; neighbours 8 O at 2.32–2.84 Å
Sc ×4; neighbours 6 O at 2.09–2.10 Å
O ×4; neighbours 2 Sc at 2.10 Å, 2 Nd at 2.32–2.42 Å
O ×8; neighbours 2 Sc at 2.09–2.10 Å, 3 Nd at 2.34–2.84 Å
Volume 63.7 Å³ per formula unit, formation energy -450 kcal/mol

NdSe3O12
Space group P-1 (No. 2), 32 atoms in the conventional cell
Cell: a = 6.159 Å, b = 9.402 Å, c = 9.422 Å, α = 60.70 °, β = 89.51 °, γ = 88.86 °
Nd ×2; neighbours 9 O at 2.43–2.57 Å
Se ×2; neighbours 4 O at 1.61–1.73 Å
Se ×2; neighbours 4 O at 1.61–1.73 Å
Se ×2; neighbours 4 O at 1.61–1.72 Å
O ×2; neighbours 1 Se at 1.61 Å, 1 Nd at 2.44 Å
O ×2; neighbours 1 Se at 1.61 Å, 1 Nd at 2.45 Å
O ×2; neighbours 1 Se at 1.61 Å, 1 Nd at 2.44 Å
O ×2; neighbours 1 Se at 1.63 Å, 1 Nd at 2.52 Å
O ×2; neighbours 1 Se at 1.61 Å, 1 Nd at 2.43 Å
O ×2; neighbours 1 Se at 1.61 Å, 1 Nd at 2.48 Å
O ×2; neighbours 1 Se at 1.61 Å, 1 Nd at 2.44 Å
O ×2; neighbours 1 Se at 1.63 Å, 1 Nd at 2.57 Å
O ×2; neighbours 1 Se at 1.63 Å, 1 Nd at 2.49 Å
O ×2; neighbours 1 Se at 1.73 Å
O ×2; neighbours 1 Se at 1.73 Å
O ×2; neighbours 1 Se at 1.72 Å
Volume 237.8 Å³ per formula unit, formation energy -331 kcal/mol

Nd2SeO2
Space group P-3m1 (No. 164), 5 atoms in the conventional cell
Cell: a = 3.953 Å, c = 6.954 Å
Nd ×2; neighbours 4 O at 2.35 Å, 3 Se at 3.04 Å
Se ×1; neighbours 6 Nd at 3.04 Å
O ×2; neighbours 4 Nd at 2.35 Å
Volume 94.1 Å³ per formula unit, formation energy -390 kcal/mol
Same arrangement of atoms: Th2N2Se, Np2SO2, La2SO2, Ce2SeO2

Nd2Se3O12
Space group C2/c (No. 15), 68 atoms in the conventional cell
Cell: a = 12.451 Å, b = 7.074 Å, c = 13.158 Å, β = 105.17 °
Nd ×8; neighbours 8 O at 2.34–2.71 Å
Se ×8; neighbours 3 O at 1.67–1.71 Å
Se ×4; neighbours 4 O at 1.63 Å
O ×8; neighbours 1 Se at 1.71 Å, 2 Nd at 2.42–2.47 Å
O ×8; neighbours 1 Se at 1.71 Å, 2 Nd at 2.40–2.49 Å
O ×8; neighbours 1 Se at 1.67 Å, 1 Nd at 2.34 Å
O ×8; neighbours 1 Se at 1.63 Å, 1 Nd at 2.38 Å
O ×8; neighbours 1 Se at 1.63 Å, 1 Nd at 2.39 Å
O ×8; neighbours 1 Nd at 2.71 Å
Volume 279.6 Å³ per formula unit, formation energy -570 kcal/mol

Nd2Se3O9
Space group Pnma (No. 62), 56 atoms in the conventional cell
Cell: a = 8.247 Å, b = 14.023 Å, c = 6.926 Å
Nd ×8; neighbours 10 O at 2.40–2.77 Å
Se ×4; neighbours 3 O at 1.69 Å
Se ×8; neighbours 3 O at 1.68–1.71 Å
O ×4; neighbours 1 Se at 1.69 Å, 2 Nd at 2.77 Å
O ×8; neighbours 1 Se at 1.69 Å, 2 Nd at 2.49–2.59 Å
O ×8; neighbours 1 Se at 1.68 Å, 2 Nd at 2.40–2.57 Å
O ×8; neighbours 1 Se at 1.70 Å, 2 Nd at 2.46–2.49 Å
O ×8; neighbours 1 Se at 1.71 Å, 3 Nd at 2.52–2.69 Å
Volume 200.3 Å³ per formula unit, formation energy -681 kcal/mol

Nd3Se2O2
Space group C2/m (No. 12), 42 atoms in the conventional cell
Cell: a = 24.210 Å, b = 3.966 Å, c = 9.115 Å, β = 94.94 °
Nd ×4; neighbours 4 O at 2.30–2.38 Å, 3 Se at 3.01–3.29 Å
Nd ×4; neighbours 3 O at 2.32–2.34 Å, 5 Se at 3.08–3.50 Å
Nd ×2; neighbours 2 O at 2.27 Å, 4 Se at 2.91 Å
Nd ×4; neighbours 1 O at 2.36 Å, 5 Se at 2.92–3.07 Å
Nd ×4; neighbours 3 O at 2.33–2.35 Å, 5 Se at 3.02–3.56 Å
Se ×4; neighbours 6 Nd at 2.92–3.08 Å
Se ×4; neighbours 7 Nd at 2.96–3.50 Å
Se ×4; neighbours 7 Nd at 2.91–3.56 Å
O ×4; neighbours 4 Nd at 2.30–2.38 Å
O ×4; neighbours 4 Nd at 2.27–2.34 Å
O ×4; neighbours 4 Nd at 2.32–2.36 Å
Volume 145.3 Å³ per formula unit, formation energy -478 kcal/mol

Nd4Si2Se3O7
Space group I4_1/amd (No. 141), 128 atoms in the conventional cell
Cell: a = 12.013 Å, c = 14.311 Å
Nd ×16; neighbours 6 O at 2.48–2.63 Å, 3 Se at 2.93–2.97 Å
Nd ×16; neighbours 4 O at 2.36–3.23 Å, 5 Se at 2.94–3.42 Å
Si ×16; neighbours 4 O at 1.62–1.65 Å
Se ×4; neighbours 4 Nd at 2.93 Å
Se ×4; neighbours 4 Nd at 2.94 Å
Se ×16; neighbours 6 Nd at 2.95–3.42 Å
O ×8; neighbours 2 Si at 1.64 Å, 2 Nd at 3.23 Å
O ×16; neighbours 1 Si at 1.65 Å, 3 Nd at 2.36–2.48 Å
O ×32; neighbours 1 Si at 1.62 Å, 3 Nd at 2.48–2.63 Å
Volume 258.2 Å³ per formula unit, formation energy -1172 kcal/mol
Same arrangement of atoms: Sm4Si2Se3O7, Y4Si2S3O7, Sm4Si2S3O7, Tb4Si2S3O7